## Relaxed crystal structures (calculated, from a machine-learned potential, ±5 kJ/mol per atom)

MgCeTl
Space group P-62m (No. 189), 9 atoms in the conventional cell
Cell: a = 7.717 Å, c = 4.729 Å
Ce ×3 at 0.5769 0.5769 0.0000; neighbours 5 Tl at 3.27–3.30 Å, 6 Mg at 3.49–3.69 Å, 6 Ce at 3.99–4.73 Å
Mg ×3 at 0.0000 0.7563 0.5000; neighbours 4 Tl at 2.98–3.02 Å, 2 Mg at 3.26 Å, 6 Ce at 3.49–3.69 Å
Tl ×2 at 0.3333 0.6667 0.5000; neighbours 3 Mg at 2.98 Å, 6 Ce at 3.30 Å
Tl ×1 at 0.0000 0.0000 0.0000; neighbours 6 Mg at 3.02 Å, 3 Ce at 3.27 Å
Volume 81.3 Å³ per formula unit, formation energy -145 kJ/mol

---

Na6Zr4Nb4Si9S3O48
Space group P1 (No. 1), 222 atoms in the conventional cell
Cell: a = 8.863 Å, b = 15.436 Å, c = 22.343 Å, α = 89.74 °, β = 89.99 °, γ = 89.94 °
Na: neighbours 6 to 8 O at 2.29–3.01 Å
Zr: neighbours 6 O at 1.91–2.37 Å
Nb: neighbours 6 O at 1.82–2.33 Å
Si: neighbours 4 O at 1.58–1.68 Å
S: neighbours 4 O at 1.44–1.50 Å
O: neighbours 0 to 1 Si at 1.58–1.68 Å, 0 to 1 Nb at 1.82–2.33 Å, 0 to 1 S at 1.44–1.50 Å, 0 to 1 Zr at 1.91–2.37 Å, 0 to 2 Na at 2.29–3.01 Å
Volume 1018.9 Å³ per formula unit, formation energy -20139 kJ/mol

---

Pt3Si
Space group Pnma (No. 62), 16 atoms in the conventional cell
Cell: a = 5.561 Å, b = 7.606 Å, c = 5.466 Å
Si ×4 at 0.0761 0.2500 0.0077; neighbours 8 Pt at 2.37–2.61 Å
Pt ×8 at 0.1905 0.5455 0.8079; neighbours 3 Si at 2.37–2.61 Å, 10 Pt at 2.78–3.11 Å
Pt ×4 at 0.9927 0.2500 0.5811; neighbours 2 Si at 2.37 Å, 10 Pt at 2.78–3.34 Å
Volume 57.8 Å³ per formula unit, formation energy -179 kJ/mol

---

## Relaxed crystal structures (±0.03 eV/atom)

### Na2CaTi2Ge3O12
Space group I4_1/acd (No. 142), 160 atoms in the conventional cell, origin choice 2
Cell: a = 12.164 Å, c = 12.283 Å
Na ×16 at 0.7500 0.8773 0.0000; neighbours 8 O at 2.38–2.55 Å
Ca ×8 at 0.0000 0.7500 0.3750; neighbours 8 O at 2.37–2.49 Å
Ti ×16 at 0.5000 0.5000 0.0000; neighbours 6 O at 1.93–1.97 Å
Ge ×16 at 0.8760 0.0000 0.2500; neighbours 4 O at 1.75 Å
Ge ×8 at 0.0000 0.2500 0.3750; neighbours 4 O at 1.75 Å
O ×32 at 0.6472 0.0374 0.0464; neighbours 1 Ge at 1.75 Å, 1 Ti at 1.93 Å, 2 Na at 2.38–2.55 Å
O ×32 at 0.4657 0.4507 0.8515; neighbours 1 Ge at 1.76 Å, 1 Ti at 1.97 Å, 1 Na at 2.40 Å, 1 Ca at 2.49 Å
O ×32 at 0.5473 0.3499 0.0338; neighbours 1 Ge at 1.75 Å, 1 Ti at 1.96 Å, 1 Ca at 2.37 Å, 1 Na at 2.52 Å
Volume 227.2 Å³ per formula unit, formation energy -2.623 eV/atom

### Li2MnOF3
Space group P-1 (No. 2), 14 atoms in the conventional cell
Cell: a = 2.996 Å, b = 4.991 Å, c = 9.985 Å, α = 101.44 °, β = 93.11 °, γ = 103.97 °
Li ×1 at 0.5000 0.5000 0.5000; neighbours 2 F at 1.97 Å, 4 O at 2.12–2.17 Å
Li ×1 at 0.5000 0.5000 0.0000; neighbours 6 F at 1.98–2.17 Å
Li ×2 at 0.7145 0.9537 0.8887; neighbours 6 F at 1.90–2.22 Å
Mn ×2 at 0.7537 0.9813 0.3729; neighbours 3 F at 1.85–2.19 Å, 3 O at 1.88–2.19 Å, 1 Mn at 2.82 Å
O ×2 at 0.8852 0.2224 0.5503; neighbours 3 Mn at 1.88–2.19 Å, 2 Li at 2.12–2.17 Å
F ×2 at 0.8623 0.2439 0.0507; neighbours 5 Li at 1.90–2.17 Å
F ×2 at 0.6766 0.7968 0.1902; neighbours 1 Mn at 1.85 Å, 3 Li at 2.12–2.22 Å
F ×2 at 0.5960 0.7712 0.6786; neighbours 2 Mn at 1.93–2.19 Å, 2 Li at 1.97–2.09 Å
Volume 70.6 Å³ per formula unit, formation energy -2.763 eV/atom

### KTlCl4
Space group I4_1/a (No. 88), 24 atoms in the conventional cell, origin choice 2
Cell: a = 6.827 Å, c = 14.972 Å
K ×4 at 0.5000 0.7500 0.1250; neighbours 8 Cl at 3.14–3.19 Å
Tl ×4 at 0.5000 0.2500 0.3750; neighbours 4 Cl at 2.43 Å
Cl ×16 at 0.3314 0.0036 0.2870; neighbours 1 Tl at 2.43 Å, 2 K at 3.14–3.19 Å
Volume 174.4 Å³ per formula unit, formation energy -1.353 eV/atom